Crystal structures (computed, machine-learned potential, ±1.2 kcal/mol per atom)

SmC6N9
Space group Cmcm (No. 63), 64 atoms in the conventional cell
Cell: a = 7.861 Å, b = 11.274 Å, c = 10.005 Å
Sm ×4 at 0.0000 0.2115 0.7500; neighbours 9 N at 2.49–2.72 Å
C ×8 at 0.8586 0.0852 0.2500; neighbours 2 N at 1.16–1.31 Å
C ×16 at 0.8577 0.3553 0.0462; neighbours 2 N at 1.16–1.31 Å
N ×16 at 0.2254 0.8656 0.0973; neighbours 1 C at 1.16 Å, 1 Sm at 2.50 Å
N ×8 at 0.7294 0.1356 0.2500; neighbours 1 C at 1.16 Å, 1 Sm at 2.49 Å
N ×8 at 0.0000 0.3389 0.5197; neighbours 2 C at 1.31 Å, 1 Sm at 2.72 Å
N ×4 at 0.0000 0.0235 0.2500; neighbours 2 C at 1.31 Å, 1 Sm at 2.65 Å
Volume 221.7 Å³ per formula unit, formation energy 18 kcal/mol

K2NaAlF6
Space group Fm-3m (No. 225), 40 atoms in the conventional cell
Cell: a = 8.048 Å
K ×8 at 0.2500 0.7500 0.7500; neighbours 12 F at 2.85 Å
Na ×4 at 0.5000 0.5000 0.0000; neighbours 6 F at 2.22 Å
Al ×4 at 0.0000 0.5000 0.0000; neighbours 6 F at 1.80 Å
F ×24 at 0.2241 0.5000 0.0000; neighbours 1 Al at 1.80 Å, 1 Na at 2.22 Å, 4 K at 2.85 Å
Volume 130.3 Å³ per formula unit, formation energy -809 kcal/mol

Ho2IrRh
Space group Fm-3m (No. 225), 16 atoms in the conventional cell
Cell: a = 6.745 Å
Ho ×8 at 0.2500 0.2500 0.2500; neighbours 4 Rh at 2.92 Å, 4 Ir at 2.92 Å, 18 Ho at 3.37–4.77 Å
Ir ×4 at 0.0000 0.5000 0.0000; neighbours 8 Ho at 2.92 Å, 6 Rh at 3.37 Å
Rh ×4 at 0.0000 0.0000 0.0000; neighbours 8 Ho at 2.92 Å, 6 Ir at 3.37 Å
Volume 76.7 Å³ per formula unit, formation energy -81 kcal/mol

PrBiO4
Space group P2_1/c (No. 14), 24 atoms in the conventional cell
Cell: a = 7.797 Å, b = 5.581 Å, c = 7.842 Å, β = 97.78 °
Pr ×4 at 0.3603 0.2681 0.1071; neighbours 8 O at 2.34–2.76 Å
Bi ×4 at 0.1609 0.7717 0.3140; neighbours 6 O at 2.05–2.14 Å
O ×4 at 0.0735 0.0968 0.1856; neighbours 2 Bi at 2.07–2.14 Å, 1 Pr at 2.58 Å
O ×4 at 0.1678 0.6152 0.0681; neighbours 2 Bi at 2.08–2.12 Å, 1 Pr at 2.44 Å
O ×4 at 0.3385 0.5047 0.3782; neighbours 1 Bi at 2.05 Å, 3 Pr at 2.34–2.76 Å
O ×4 at 0.3845 0.9911 0.3349; neighbours 1 Bi at 2.12 Å, 3 Pr at 2.34–2.55 Å
Volume 84.5 Å³ per formula unit, formation energy -299 kcal/mol

SrMgSn
Space group F-43m (No. 216), 12 atoms in the conventional cell
Cell: a = 7.335 Å
Sr ×4 at 0.5000 0.5000 0.5000; neighbours 4 Sn at 3.18 Å, 6 Mg at 3.67 Å
Mg ×4 at 0.0000 0.0000 0.0000; neighbours 4 Sn at 3.18 Å, 6 Sr at 3.67 Å
Sn ×4 at 0.2500 0.7500 0.7500; neighbours 4 Mg at 3.18 Å, 4 Sr at 3.18 Å
Volume 98.7 Å³ per formula unit, formation energy -35 kcal/mol

H42Ge3P6N12O25
Space group C2/m (No. 12), 176 atoms in the conventional cell
Cell: a = 10.517 Å, b = 15.329 Å, c = 10.284 Å, β = 106.44 °
Ge ×2 at 0.5000 0.5000 0.5000; neighbours 4 O at 1.87 Å, 2 N at 1.96 Å
Ge ×4 at 0.5000 0.8333 0.5000; neighbours 4 O at 1.87 Å, 2 N at 1.96 Å
P ×8 at 0.4528 0.6666 0.3047; neighbours 4 O at 1.52–1.55 Å
P ×4 at 0.4534 0.0000 0.3052; neighbours 4 O at 1.52–1.55 Å
H ×8 at 0.7883 0.9447 0.1413; neighbours 1 N at 1.03 Å
H ×8 at 0.2892 0.7794 0.1424; neighbours 1 N at 1.03 Å
H ×8 at 0.2881 0.1100 0.1415; neighbours 1 N at 1.03 Å
H ×8 at 0.6570 0.8883 0.3774; neighbours 1 N at 1.03 Å
H ×8 at 0.6568 0.2217 0.3771; neighbours 1 N at 1.03 Å
H ×8 at 0.1566 0.0550 0.3768; neighbours 1 N at 1.03 Å
H ×4 at 0.6711 0.0000 0.1872; neighbours 1 N at 1.04 Å
H ×8 at 0.1711 0.8342 0.1870; neighbours 1 N at 1.04 Å
H ×8 at 0.7418 0.1668 0.5134; neighbours 1 N at 1.02 Å
H ×4 at 0.2417 0.0000 0.5128; neighbours 1 N at 1.02 Å
H ×4 at 0.6755 0.0000 0.0212; neighbours 1 N at 1.03 Å
H ×8 at 0.1763 0.8340 0.0213; neighbours 1 N at 1.03 Å
N ×8 at 0.6572 0.1668 0.4341; neighbours 3 H at 1.02 Å, 1 Ge at 1.96 Å
N ×4 at 0.1570 0.0000 0.4337; neighbours 3 H at 1.02 Å, 1 Ge at 1.96 Å
N ×4 at 0.7301 0.0000 0.1216; neighbours 4 H at 1.03 Å
N ×8 at 0.2306 0.8344 0.1219; neighbours 4 H at 1.03 Å
O ×8 at 0.4142 0.7486 0.3740; neighbours 1 P at 1.55 Å, 1 Ge at 1.87 Å
O ×8 at 0.4143 0.0820 0.3743; neighbours 1 P at 1.55 Å, 1 Ge at 1.87 Å
O ×8 at 0.9141 0.9153 0.3742; neighbours 1 P at 1.55 Å, 1 Ge at 1.87 Å
O ×8 at 0.3667 0.6665 0.1588; neighbours 1 P at 1.52 Å
O ×4 at 0.3680 0.0000 0.1592; neighbours 1 P at 1.52 Å
O ×4 at 0.6017 0.0000 0.3204; neighbours 1 P at 1.52 Å
O ×8 at 0.6009 0.3335 0.3192; neighbours 1 P at 1.52 Å
O ×2 at 0.5000 0.5000 0.0000
Volume 795.1 Å³ per formula unit, formation energy -2312 kcal/mol

Hf2Zr9Ti5Ta6Nb5B54
Space group P1 (No. 1), 81 atoms in the conventional cell
Cell: a = 9.312 Å, b = 9.313 Å, c = 10.119 Å, α = 89.99 °, β = 90.00 °, γ = 60.00 °
Hf: neighbours 12 B at 2.46–2.51 Å, 2 Ta at 3.08–3.14 Å, 4 Zr at 3.10–3.42 Å, 2 Nb at 3.10–3.36 Å
Zr: neighbours 12 B at 2.43–2.51 Å, 0 to 3 Ta at 3.08–3.42 Å, 0 to 3 Ti at 3.08–3.43 Å, 1 to 4 Zr at 3.09–3.42 Å, 1 to 2 Nb at 3.09–3.44 Å, 0 to 2 Hf at 3.10–3.42 Å
Ta: neighbours 12 B at 2.41–2.49 Å, 1 to 3 Nb at 3.07–3.46 Å, 1 to 5 Zr at 3.08–3.42 Å, 0 to 2 Hf at 3.08–3.14 Å, 0 to 2 Ta at 3.10–3.35 Å, 0 to 3 Ti at 3.08–3.43 Å
Ti: neighbours 12 B at 2.39–2.48 Å, 0 to 3 Ta at 3.08–3.43 Å, 0 to 7 Zr at 3.08–3.43 Å, 1 to 2 Ti at 3.08–3.13 Å, 0 to 3 Nb at 3.09–3.36 Å
Nb: neighbours 12 B at 2.42–2.51 Å, 1 to 6 Zr at 3.09–3.44 Å, 1 to 2 Ti at 3.09–3.36 Å, 1 to 3 Ta at 3.07–3.46 Å, 0 to 2 Hf at 3.10–3.36 Å, 0 to 1 Nb at 3.05 Å
B: neighbours 3 B at 1.76–1.83 Å, 0 to 3 Ti at 2.39–2.48 Å, 0 to 3 Ta at 2.41–2.49 Å, 0 to 2 Nb at 2.42–2.51 Å, 0 to 4 Zr at 2.43–2.51 Å, 0 to 1 Hf at 2.46–2.51 Å
Volume 760.0 Å³ per formula unit, formation energy -1749 kcal/mol

RbK2TiF6
Space group I4/mmm (No. 139), 20 atoms in the conventional cell
Cell: a = 6.443 Å, c = 8.949 Å
K ×4 at 0.0000 0.5000 0.7500; neighbours 12 F at 3.21–3.24 Å
Rb ×2 at 0.0000 0.0000 0.5000; neighbours 6 F at 2.57 Å
Ti ×2 at 0.0000 0.0000 0.0000; neighbours 6 F at 1.91–1.99 Å
F ×8 at 0.2821 0.7179 0.5000; neighbours 1 Ti at 1.99 Å, 1 Rb at 2.57 Å, 4 K at 3.21 Å
F ×4 at 0.0000 0.0000 0.7867; neighbours 1 Ti at 1.91 Å, 1 Rb at 2.57 Å, 4 K at 3.24 Å
Volume 185.8 Å³ per formula unit, formation energy -745 kcal/mol